Relaxed crystal structure (computed, from a machine-learned potential, ±0.03 eV per atom)

MgCu6Fe2SnS8
Space group C2 (No. 5), 36 atoms in the conventional cell
Cell: a = 10.740 Å, b = 11.079 Å, c = 5.523 Å, β = 90.45 °
Mg ×2 at 0.5000 0.7636 0.5000; neighbours 4 S at 2.38–2.45 Å
Fe ×2 at 0.5000 0.0082 0.0000; neighbours 4 S at 2.32 Å
Fe ×2 at 0.5000 0.0235 0.5000; neighbours 4 S at 2.32–2.45 Å
Cu ×2 at 0.5000 0.7546 0.0000; neighbours 4 S at 2.39–2.42 Å
Cu ×4 at 0.7243 0.2172 0.4503; neighbours 3 S at 2.25–2.29 Å
Cu ×4 at 0.2451 0.0039 0.0179; neighbours 4 S at 2.28–2.41 Å
Cu ×2 at 0.5000 0.2544 0.0000; neighbours 4 S at 2.31–2.33 Å
Sn ×2 at 0.5000 0.4754 0.5000; neighbours 4 S at 2.38–2.47 Å
S ×4 at 0.3813 0.6212 0.2492; neighbours 3 Cu at 2.29–2.39 Å, 1 Mg at 2.45 Å, 1 Sn at 2.47 Å
S ×4 at 0.1343 0.8671 0.2368; neighbours 3 Cu at 2.25–2.31 Å, 1 Sn at 2.38 Å
S ×4 at 0.3734 0.1306 0.2345; neighbours 3 Cu at 2.25–2.33 Å, 2 Fe at 2.32 Å
S ×4 at 0.3753 0.8882 0.7513; neighbours 2 Fe at 2.33–2.45 Å, 1 Mg at 2.38 Å, 2 Cu at 2.41 Å
Volume 328.6 Å³ per formula unit, formation energy -8.68 eV per formula unit